Relaxed crystal structure (calculated, ±5 kJ/mol per atom)

### BaHg2Tl2
Space group P4_2/mnm (No. 136), 20 atoms in the conventional cell
Cell: a = 10.490 Å, c = 5.115 Å
Ba ×4 at 0.3497 0.6503 0.0000
Tl ×8 at 0.0306 0.3578 0.0000
Hg ×4 at 0.3149 0.3149 0.0000
Hg ×4 at 0.9038 0.0962 0.0000
Volume 140.7 Å³ per formula unit, formation energy -211 kJ/mol